## Crystal structures (calculated, machine-learned potential, ±0.7 kcal/mol per atom)

### Ni2Eu2O5
Space group Cc (No. 9), 36 atoms in the conventional cell
Cell: a = 15.865 Å, b = 5.352 Å, c = 5.710 Å, β = 108.10 °
Eu ×4 at 0.6395 0.2500 0.3149; neighbours 7 O at 2.26–3.29 Å
Eu ×4 at 0.3630 0.7534 0.6651; neighbours 7 O at 2.27–3.27 Å
Ni ×4 at 0.2508 0.7493 0.9890; neighbours 6 O at 2.03–2.13 Å
Ni ×4 at 0.4969 0.2148 0.7852; neighbours 4 O at 1.92–2.01 Å
O ×4 at 0.2769 0.0590 0.8159; neighbours 2 Ni at 2.04–2.06 Å, 3 Eu at 2.27–2.45 Å
O ×4 at 0.7242 0.0578 0.6631; neighbours 2 Ni at 2.03–2.05 Å, 3 Eu at 2.27–2.45 Å
O ×4 at 0.6154 0.3493 0.9044; neighbours 2 Ni at 1.93–2.12 Å, 3 Eu at 2.26–3.29 Å
O ×4 at 0.3874 0.6512 0.0739; neighbours 2 Ni at 1.92–2.13 Å, 3 Eu at 2.29–3.27 Å
O ×4 at 0.4959 0.1151 0.1244; neighbours 2 Ni at 1.99–2.01 Å, 2 Eu at 2.30 Å
Volume 115.2 Å³ per formula unit, formation energy -487 kcal/mol

### NiEu2O4
Space group Cmce (No. 64), 28 atoms in the conventional cell
Cell: a = 5.262 Å, b = 11.791 Å, c = 5.582 Å
Eu ×8 at 0.5000 0.6378 0.9813; neighbours 8 O at 2.21–2.70 Å
Ni ×4 at 0.0000 0.0000 0.5000; neighbours 6 O at 1.94–2.17 Å
O ×8 at 0.2500 0.9757 0.7500; neighbours 2 Ni at 1.94 Å, 4 Eu at 2.40–2.65 Å
O ×8 at 0.5000 0.6803 0.5785; neighbours 1 Ni at 2.17 Å, 4 Eu at 2.21–2.70 Å
Volume 86.6 Å³ per formula unit, formation energy -442 kcal/mol

### NiEuO3
Space group P2_1/c (No. 14), 20 atoms in the conventional cell
Cell: a = 5.253 Å, b = 5.479 Å, c = 9.137 Å, β = 125.08 °
Eu ×4 at 0.2646 0.0636 0.2502; neighbours 10 O at 2.28–3.26 Å
Ni ×2 at 0.0000 0.0000 0.5000; neighbours 6 O at 1.88–1.91 Å
Ni ×2 at 0.5000 0.5000 0.5000; neighbours 6 O at 1.98–2.03 Å
O ×4 at 0.2369 0.7099 0.5470; neighbours 2 Ni at 1.91–2.02 Å, 3 Eu at 2.33–2.59 Å
O ×4 at 0.6615 0.8064 0.4550; neighbours 2 Ni at 1.90–2.03 Å, 3 Eu at 2.31–2.59 Å
O ×4 at 0.8464 0.5237 0.7570; neighbours 2 Ni at 1.88–1.98 Å, 4 Eu at 2.28–3.26 Å
Volume 53.8 Å³ per formula unit, formation energy -265 kcal/mol